Relaxed crystal structures (calculated, ±5 kJ/mol per atom)

### ErNiGa4
Space group Cmcm (No. 63), 24 atoms in the conventional cell
Cell: a = 4.041 Å, b = 15.116 Å, c = 6.469 Å
Er ×4 at 0.5000 0.6191 0.7500; neighbours 13 Ga at 2.86–3.32 Å, 4 Ni at 3.12–3.60 Å, 2 Er at 4.04 Å
Ga ×4 at 0.5000 0.0000 0.0000; neighbours 6 Ga at 2.80–2.82 Å, 4 Er at 3.15 Å
Ga ×4 at 0.0000 0.9297 0.7500; neighbours 1 Ni at 2.32 Å, 8 Ga at 2.80–2.96 Å, 3 Er at 2.86–3.32 Å
Ga ×8 at 0.5000 0.8148 0.9502; neighbours 3 Ni at 2.38–2.47 Å, 6 Ga at 2.59–2.96 Å, 3 Er at 2.97–3.23 Å
Ni ×4 at 0.0000 0.7762 0.7500; neighbours 7 Ga at 2.32–2.47 Å, 4 Er at 3.12–3.60 Å
Volume 98.8 Å³ per formula unit, formation energy -351 kJ/mol

---

### ErNiGa2
Space group Cmcm (No. 63), 16 atoms in the conventional cell
Cell: a = 4.101 Å, b = 9.842 Å, c = 6.575 Å
Er ×4 at 0.0000 0.4259 0.7500; neighbours 5 Ni at 2.79–3.54 Å, 10 Ga at 2.93–3.22 Å, 4 Er at 3.60–4.10 Å
Ga ×8 at 0.0000 0.1408 0.5532; neighbours 3 Ni at 2.48–2.52 Å, 2 Ga at 2.59–2.86 Å, 5 Er at 2.93–3.22 Å
Ni ×4 at 0.5000 0.2089 0.7500; neighbours 6 Ga at 2.48–2.52 Å, 5 Er at 2.79–3.54 Å
Volume 66.3 Å³ per formula unit, formation energy -284 kJ/mol

---

### ErGaO3
Space group P6_3cm (No. 185), 30 atoms in the conventional cell
Cell: a = 5.991 Å, c = 11.592 Å
Er ×4 at 0.3333 0.6667 0.4602; neighbours 7 O at 2.24–2.48 Å
Er ×2 at 0.0000 0.0000 0.5017; neighbours 7 O at 2.25–2.35 Å
Ga ×6 at 0.6658 0.0000 0.2271; neighbours 5 O at 1.88–2.02 Å
O ×6 at 0.6942 0.0000 0.3896; neighbours 1 Ga at 1.89 Å, 3 Er at 2.24 Å
O ×6 at 0.6396 0.0000 0.0656; neighbours 1 Ga at 1.88 Å, 3 Er at 2.28 Å
O ×2 at 0.0000 0.0000 0.2047; neighbours 3 Ga at 2.02 Å, 1 Er at 2.35 Å
O ×4 at 0.3333 0.6667 0.2459; neighbours 3 Ga at 2.01 Å, 1 Er at 2.48 Å
Volume 60.1 Å³ per formula unit, formation energy -1510 kJ/mol

---

### ErGaO3
Space group Pnma (No. 62), 20 atoms in the conventional cell
Cell: a = 5.515 Å, b = 7.489 Å, c = 5.212 Å
Er ×4 at 0.9308 0.7500 0.5191; neighbours 9 O at 2.22–3.13 Å
Ga ×4 at 0.5000 0.5000 0.5000; neighbours 6 O at 1.97–2.00 Å
O ×8 at 0.6956 0.5557 0.8069; neighbours 2 Ga at 1.97–2.00 Å, 3 Er at 2.25–2.64 Å
O ×4 at 0.0371 0.7500 0.1090; neighbours 2 Ga at 1.97 Å, 3 Er at 2.22–3.13 Å
Volume 53.8 Å³ per formula unit, formation energy -1515 kJ/mol